## Crystal structures (calculated, machine-learned potential, ±0.03 eV per atom)

K3DyF6
Space group P2_1/c (No. 14), 20 atoms in the conventional cell
Cell: a = 6.275 Å, b = 6.547 Å, c = 10.793 Å, β = 124.13 °
K ×2 at 0.0000 0.5000 0.5000; neighbours 6 F at 2.55–2.63 Å
K ×4 at 0.2223 0.0558 0.7427; neighbours 7 F at 2.62–3.11 Å
Dy ×2 at 0.5000 0.5000 0.0000; neighbours 6 F at 2.17 Å
F ×4 at 0.2494 0.7688 0.9218; neighbours 1 Dy at 2.19 Å, 3 K at 2.63–2.82 Å
F ×4 at 0.3977 0.4351 0.7745; neighbours 1 Dy at 2.18 Å, 3 K at 2.62–2.66 Å
F ×4 at 0.1675 0.3210 0.9482; neighbours 1 Dy at 2.17 Å, 4 K at 2.55–3.11 Å
Volume 183.5 Å³ per formula unit, formation energy -35.57 eV per formula unit

KDy2F7
Space group C2/m (No. 12), 80 atoms in the conventional cell
Cell: a = 14.317 Å, b = 8.031 Å, c = 11.982 Å, β = 125.43 °
K ×4 at 0.2626 0.5000 0.5208; neighbours 10 F at 2.65–2.88 Å
K ×4 at 0.2660 0.0000 0.8466; neighbours 14 F at 2.65–3.39 Å
Dy ×4 at 0.0000 0.2406 0.5000; neighbours 8 F at 2.22–2.43 Å
Dy ×4 at 0.2404 0.5000 0.8218; neighbours 8 F at 2.20–2.38 Å
Dy ×8 at 0.0028 0.2631 0.1823; neighbours 8 F at 2.21–2.40 Å
F ×8 at 0.1173 0.2639 0.7378; neighbours 3 Dy at 2.33–2.40 Å, 1 K at 2.74 Å
F ×8 at 0.1031 0.2652 0.4171; neighbours 2 Dy at 2.22–2.30 Å, 2 K at 2.65–2.67 Å
F ×4 at 0.4953 0.5000 0.7631; neighbours 2 Dy at 2.21 Å, 2 K at 2.88–3.39 Å
F ×4 at 0.1060 0.5000 0.2513; neighbours 2 Dy at 2.25 Å, 2 K at 2.66–2.69 Å
F ×4 at 0.8941 0.0000 0.4252; neighbours 2 Dy at 2.29 Å, 2 K at 2.68–2.71 Å
F ×8 at 0.8370 0.1678 0.9999; neighbours 2 Dy at 2.20–2.23 Å, 2 K at 3.06–3.24 Å
F ×4 at 0.0000 0.3241 0.0000; neighbours 2 Dy at 2.22 Å, 2 K at 3.08 Å
F ×4 at 0.1054 0.5000 0.5875; neighbours 3 Dy at 2.31–2.43 Å, 1 K at 2.79 Å
F ×8 at 0.3256 0.6706 0.7593; neighbours 2 Dy at 2.23–2.26 Å, 2 K at 2.81–3.14 Å
F ×4 at 0.8869 0.5000 0.1172; neighbours 3 Dy at 2.32–2.34 Å, 1 K at 2.65 Å
Volume 140.3 Å³ per formula unit, formation energy -41.60 eV per formula unit

KLiDyF5
Space group P2_1/c (No. 14), 32 atoms in the conventional cell
Cell: a = 6.459 Å, b = 11.663 Å, c = 6.280 Å, β = 113.57 °
K ×4 at 0.5542 0.6510 0.0395; neighbours 9 F at 2.61–3.12 Å
Li ×4 at 0.9405 0.2545 0.0381; neighbours 4 F at 1.84–1.96 Å
Dy ×4 at 0.8176 0.0026 0.1801; neighbours 8 F at 2.21–2.32 Å
F ×4 at 0.7775 0.1976 0.2214; neighbours 2 Li at 1.92–1.96 Å, 1 Dy at 2.31 Å, 2 K at 2.75–3.12 Å
F ×4 at 0.8347 0.4666 0.0487; neighbours 2 Dy at 2.25–2.30 Å, 2 K at 2.72–2.80 Å
F ×4 at 0.5433 0.4910 0.3245; neighbours 2 Dy at 2.23–2.32 Å, 2 K at 2.61–2.69 Å
F ×4 at 0.0384 0.1057 0.0369; neighbours 1 Li at 1.85 Å, 2 Dy at 2.31 Å, 1 K at 2.95 Å
F ×4 at 0.2094 0.3243 0.2147; neighbours 1 Li at 1.84 Å, 1 Dy at 2.21 Å, 2 K at 2.63 Å
Volume 108.4 Å³ per formula unit, formation energy -30.28 eV per formula unit

LiDyF2
Space group P1 (No. 1), 16 atoms in the conventional cell
Cell: a = 6.786 Å, b = 6.843 Å, c = 6.887 Å, α = 72.26 °, β = 61.72 °, γ = 69.06 °
Li ×1 at 0.2626 0.6629 0.1322; neighbours 3 F at 1.90–2.13 Å
Li ×1 at 0.2608 0.8033 0.6643; neighbours 1 F at 1.79 Å
Li ×1 at 0.0098 0.1352 0.8766; neighbours 2 F at 1.80–1.87 Å
Li ×1 at 0.5756 0.3144 0.2342; neighbours 3 F at 1.86–2.01 Å
Dy ×1 at 0.6765 0.7641 0.2230; neighbours 5 F at 2.26–2.52 Å
Dy ×1 at 0.8479 0.7195 0.6648; neighbours 5 F at 2.28–2.80 Å
Dy ×1 at 0.4714 0.3074 0.7435; neighbours 6 F at 2.28–2.40 Å
Dy ×1 at 0.0784 0.2109 0.3579; neighbours 5 F at 2.26–2.45 Å
F ×1 at 0.5456 0.6501 0.6403; neighbours 1 Li at 1.79 Å, 3 Dy at 2.35–2.52 Å
F ×1 at 0.9790 0.5945 0.3419; neighbours 1 Li at 1.90 Å, 3 Dy at 2.28–2.45 Å
F ×1 at 0.1341 0.2248 0.0038; neighbours 1 Li at 1.80 Å, 2 Dy at 2.26–2.28 Å
F ×1 at 0.6000 0.9739 0.9172; neighbours 3 Dy at 2.30–2.42 Å
F ×1 at 0.3785 0.3584 0.0964; neighbours 2 Li at 1.88–1.99 Å, 2 Dy at 2.30 Å
F ×1 at 0.6281 0.5873 0.0264; neighbours 2 Li at 2.01–2.13 Å, 2 Dy at 2.26–2.31 Å
F ×1 at 0.8389 0.3018 0.7094; neighbours 1 Li at 1.87 Å, 3 Dy at 2.31–2.80 Å
F ×1 at 0.7128 0.3915 0.3680; neighbours 1 Li at 1.86 Å, 3 Dy at 2.32–2.41 Å
Volume 64.9 Å³ per formula unit, formation energy -10.89 eV per formula unit

LiDy2O2F2
Space group R-3m (No. 166), 21 atoms in the conventional cell
Cell: a = 3.542 Å, c = 25.204 Å
Li ×3 at 0.6667 0.3333 0.3333; neighbours 6 O at 2.42 Å
Dy ×6 at 0.0000 0.0000 0.2406; neighbours 3 O at 2.29 Å, 4 F at 2.33–2.61 Å
O ×6 at 0.3333 0.6667 0.0516; neighbours 3 Dy at 2.29 Å, 3 Li at 2.42 Å
F ×6 at 0.0000 0.0000 0.1372; neighbours 4 Dy at 2.33–2.61 Å
Volume 91.3 Å³ per formula unit, formation energy -22.75 eV per formula unit

Na5Dy4Si4O16F
Space group I-4 (No. 82), 60 atoms in the conventional cell
Cell: a = 11.557 Å, c = 5.384 Å
Na ×8 at 0.5890 0.1053 0.0109; neighbours 7 O at 2.34–2.87 Å
Na ×2 at 0.5000 0.5000 0.5000; neighbours 8 O at 2.54–2.81 Å, 2 F at 2.69 Å
Dy ×8 at 0.6153 0.6828 0.0242; neighbours 7 O at 2.26–2.50 Å, 1 F at 2.50 Å
Si ×8 at 0.7529 0.8963 0.9889; neighbours 4 O at 1.62–1.64 Å
O ×8 at 0.6131 0.8908 0.0195; neighbours 1 Si at 1.63 Å, 4 Na at 2.34–2.87 Å, 1 Dy at 2.40 Å
O ×8 at 0.8152 0.9512 0.2312; neighbours 1 Si at 1.62 Å, 2 Dy at 2.31–2.35 Å, 2 Na at 2.54–2.83 Å
O ×8 at 0.7917 0.9660 0.7402; neighbours 1 Si at 1.63 Å, 2 Dy at 2.26–2.34 Å, 2 Na at 2.62–2.81 Å
O ×8 at 0.2965 0.2642 0.4332; neighbours 1 Si at 1.64 Å, 1 Na at 2.34 Å, 2 Dy at 2.35–2.50 Å
F ×2 at 0.0000 0.0000 0.5000; neighbours 4 Dy at 2.50 Å, 2 Na at 2.69 Å
Volume 359.6 Å³ per formula unit, formation energy -98.68 eV per formula unit
Same arrangement of atoms: Na5Er4Si4O16F

DyOF
Space group R-3m (No. 166), 18 atoms in the conventional cell
Cell: a = 3.794 Å, c = 18.896 Å
Dy ×6 at 0.6667 0.3333 0.5919; neighbours 4 O at 2.26 Å, 4 F at 2.42 Å
O ×6 at 0.0000 0.0000 0.3786; neighbours 4 Dy at 2.26 Å
F ×6 at 0.6667 0.3333 0.4637; neighbours 4 Dy at 2.42 Å
Volume 39.3 Å³ per formula unit, formation energy -12.51 eV per formula unit
Same arrangement of atoms: SmOF, ThNF, ErOF, CeOF

Dy2SeOF2
Space group P6_3/m (No. 176), 36 atoms in the conventional cell
Cell: a = 13.296 Å, c = 3.712 Å
Dy ×6 at 0.8815 0.4840 0.2500; neighbours 3 O at 2.25 Å, 1 F at 2.40 Å, 5 Se at 2.99–3.86 Å
Dy ×6 at 0.7657 0.7104 0.2500; neighbours 1 O at 2.25 Å, 6 F at 2.35–2.41 Å, 2 Se at 3.02 Å
Se ×6 at 0.5123 0.7937 0.2500; neighbours 7 Dy at 2.99–3.86 Å
O ×6 at 0.5723 0.5875 0.2500; neighbours 4 Dy at 2.25 Å
F ×6 at 0.7923 0.8990 0.2500; neighbours 3 Dy at 2.35–2.38 Å
F ×6 at 0.9328 0.6845 0.2500; neighbours 4 Dy at 2.35–2.41 Å
Volume 94.7 Å³ per formula unit, formation energy -22.13 eV per formula unit
Same arrangement of atoms: Gd2SeOF2, Nd2SeOF2, Sm2SeOF2, Ho2SeOF2